Relaxed crystal structures (computed, ±1.2 kcal/mol per atom)

CrN2
Space group P1 (No. 1), 84 atoms in the conventional cell
Cell: a = 7.368 Å, b = 10.777 Å, c = 15.502 Å, α = 78.57 °, β = 76.38 °, γ = 89.55 °
Cr: neighbours 4 to 6 N at 1.59–2.53 Å, 0 to 2 Cr at 2.56–2.61 Å
N: neighbours 0 to 4 Cr at 1.59–2.53 Å, 0 to 1 N at 1.10–1.34 Å
Volume 41.8 Å³ per formula unit, formation energy 23 kcal/mol

KCuCe2Se6
Space group Fddd (No. 70), 160 atoms in the conventional cell, origin choice 2
Cell: a = 8.526 Å, b = 11.294 Å, c = 44.318 Å
K ×16 at 0.3878 0.1250 0.1250; neighbours 8 Se at 3.40–3.44 Å
Ce ×16 at 0.3750 0.8750 0.0349; neighbours 8 Se at 2.99–3.16 Å
Ce ×16 at 0.3750 0.8750 0.2143; neighbours 8 Se at 3.00–3.15 Å
Cu ×16 at 0.6250 0.6250 0.0381; neighbours 4 Se at 2.40–2.50 Å
Se ×32 at 0.6265 0.8755 0.9874; neighbours 1 Cu at 2.40 Å, 4 Ce at 2.99–3.01 Å
Se ×32 at 0.3730 0.7312 0.9256; neighbours 1 Se at 2.39 Å, 2 Ce at 2.99 Å, 2 K at 3.42–3.44 Å
Se ×32 at 0.6237 0.4793 0.1695; neighbours 1 Se at 2.39 Å, 1 Cu at 2.50 Å, 2 Ce at 3.15 Å, 2 K at 3.40 Å
Volume 266.7 Å³ per formula unit, formation energy -337 kcal/mol

NdNi4Cu
Space group Cmmm (No. 65), 12 atoms in the conventional cell
Cell: a = 4.893 Å, b = 8.633 Å, c = 3.987 Å
Nd ×2 at 0.0000 0.0000 0.0000; neighbours 14 Ni at 2.80–3.18 Å, 4 Cu at 3.16 Å, 8 Nd at 3.99–4.96 Å
Cu ×2 at 0.0000 0.5000 0.5000; neighbours 8 Ni at 2.48–2.50 Å, 4 Nd at 3.16 Å
Ni ×4 at 0.0000 0.3249 0.0000; neighbours 7 Ni at 2.43–3.02 Å, 2 Cu at 2.50 Å, 3 Nd at 2.80–2.88 Å
Ni ×4 at 0.7500 0.2500 0.5000; neighbours 6 Ni at 2.43–2.45 Å, 2 Cu at 2.48 Å, 4 Nd at 3.18 Å
Volume 84.2 Å³ per formula unit, formation energy -37 kcal/mol

Na3Tl
Space group P6_3/mmc (No. 194), 8 atoms in the conventional cell
Cell: a = 6.913 Å, c = 5.661 Å
Na ×6 at 0.3499 0.1749 0.7500; neighbours 8 Na at 3.28–3.63 Å, 4 Tl at 3.41–3.46 Å
Tl ×2 at 0.6667 0.3333 0.2500; neighbours 12 Na at 3.41–3.46 Å
Volume 117.1 Å³ per formula unit, formation energy -7 kcal/mol
Same arrangement of atoms: K3Tm, Cu3As, SmDy3, TbNd3